Crystal structures (calculated, ±0.03 eV per atom)

In2Ge2O7
Space group Fd-3m (No. 227), 88 atoms in the conventional cell, origin choice 2
Cell: a = 9.670 Å
In ×16 at 0.0000 0.2500 0.7500; neighbours 8 O at 2.09–2.38 Å
Ge ×16 at 0.0000 0.2500 0.2500; neighbours 6 O at 1.87 Å
O ×8 at 0.6250 0.6250 0.6250; neighbours 4 In at 2.09 Å
O ×48 at 0.8750 0.3750 0.5792; neighbours 2 Ge at 1.87 Å, 2 In at 2.38 Å
Volume 113.0 Å³ per formula unit, formation energy -21.70 eV per formula unit

---

Sr2MgLa2MnO8
Space group P4/mmm (No. 123), 14 atoms in the conventional cell
Cell: a = 3.805 Å, c = 12.533 Å
Sr ×2 at 0.5000 0.5000 0.6392; neighbours 9 O at 2.37–2.70 Å
La ×2 at 0.0000 0.0000 0.1390; neighbours 9 O at 2.56–2.72 Å
Mg ×1 at 0.5000 0.5000 0.0000; neighbours 6 O at 1.90–2.16 Å
Mn ×1 at 0.0000 0.0000 0.5000; neighbours 6 O at 1.90–1.96 Å
O ×2 at 0.0000 0.0000 0.3434; neighbours 1 Mn at 1.96 Å, 1 La at 2.56 Å, 4 Sr at 2.70 Å
O ×2 at 0.5000 0.5000 0.8279; neighbours 1 Mg at 2.16 Å, 1 Sr at 2.37 Å, 4 La at 2.72 Å
O ×2 at 0.5000 0.0000 0.0000; neighbours 2 Mg at 1.90 Å, 4 La at 2.58 Å
O ×2 at 0.0000 0.5000 0.5000; neighbours 2 Mn at 1.90 Å, 4 Sr at 2.58 Å
Volume 181.5 Å³ per formula unit, formation energy -43.38 eV per formula unit

---

NiSO10
Space group P-1 (No. 2), 48 atoms in the conventional cell
Cell: a = 5.545 Å, b = 8.395 Å, c = 15.847 Å, α = 98.75 °, β = 91.19 °, γ = 92.84 °
Ni ×1 at 0.0000 0.5000 0.5000; neighbours 4 O at 1.76–1.85 Å
Ni ×1 at 0.0000 0.0000 0.0000; neighbours 4 O at 1.73–1.86 Å
Ni ×2 at 0.7554 0.7794 0.8356; neighbours 5 O at 1.71–2.01 Å
S ×2 at 0.7689 0.6219 0.6461; neighbours 4 O at 1.41–1.63 Å
S ×2 at 0.2568 0.9288 0.8414; neighbours 4 O at 1.42–1.51 Å
O ×2 at 0.0163 0.5971 0.6129; neighbours 1 S at 1.49 Å, 1 Ni at 1.85 Å
O ×2 at 0.3265 0.0935 0.8407; neighbours 1 S at 1.42 Å
O ×2 at 0.7631 0.6019 0.7356; neighbours 1 S at 1.45 Å, 1 Ni at 2.01 Å
O ×2 at 0.0260 0.8801 0.7907; neighbours 1 S at 1.50 Å, 1 Ni at 1.89 Å
O ×2 at 0.6572 0.7561 0.6221; neighbours 1 S at 1.41 Å
O ×2 at 0.4329 0.8124 0.8029; neighbours 1 S at 1.49 Å, 1 Ni at 1.90 Å
O ×2 at 0.6279 0.4544 0.6020; neighbours 1 O at 1.43 Å, 1 S at 1.63 Å
O ×2 at 0.2188 0.8869 0.9295; neighbours 1 S at 1.51 Å, 1 Ni at 1.86 Å
O ×2 at 0.2888 0.5839 0.4830; neighbours 1 O at 1.43 Å, 1 Ni at 1.76 Å
O ×2 at 0.2447 0.0633 0.0681; neighbours 2 Ni at 1.73–1.86 Å
O ×2 at 0.2696 0.0975 0.5445; neighbours 1 O at 1.21 Å
O ×2 at 0.7948 0.3015 0.9236; neighbours 1 O at 1.21 Å
O ×2 at 0.2480 0.9705 0.5711; neighbours 1 O at 1.21 Å
O ×2 at 0.6248 0.3478 0.9649; neighbours 1 O at 1.21 Å
O ×2 at 0.1549 0.3876 0.7875; neighbours 2 O at 1.26 Å
O ×2 at 0.7158 0.1378 0.7111; neighbours 1 O at 1.21 Å
O ×2 at 0.2779 0.4726 0.8479; neighbours 1 O at 1.27 Å
O ×2 at 0.7848 0.1261 0.6389; neighbours 1 O at 1.21 Å
O ×2 at 0.2586 0.3505 0.7176; neighbours 1 O at 1.26 Å
O ×2 at 0.8158 0.6449 0.9029; neighbours 1 Ni at 1.71 Å
Volume 182.0 Å³ per formula unit, formation energy -5.28 eV per formula unit

---

Zn3Se
Space group Cc (No. 9), 16 atoms in the conventional cell
Cell: a = 4.310 Å, b = 11.900 Å, c = 5.704 Å, β = 90.57 °
Zn ×4 at 0.8279 0.9648 0.6051; neighbours 1 Se at 2.53 Å, 5 Zn at 2.58–2.68 Å
Zn ×4 at 0.4151 0.6771 0.7360; neighbours 3 Se at 2.45–2.54 Å, 2 Zn at 2.66–2.69 Å
Zn ×4 at 0.8390 0.5191 0.8425; neighbours 7 Zn at 2.58–2.89 Å
Se ×4 at 0.4195 0.7195 0.3164; neighbours 4 Zn at 2.45–2.54 Å
Volume 73.1 Å³ per formula unit, formation energy -0.95 eV per formula unit

---

Crystal structures (±5 kJ/mol per atom)

CrI3
Space group P3_112 (No. 151), 24 atoms in the conventional cell
Cell: a = 6.838 Å, c = 19.819 Å
Cr ×3 at 0.8857 0.4429 0.0000
Cr ×3 at 0.2189 0.1095 0.0000
I ×6 at 0.5521 0.1265 0.9217
I ×6 at 0.9035 0.7758 0.9215
I ×6 at 0.2006 0.7762 0.0792
Volume 133.8 Å³ per formula unit, formation energy −227 kJ/mol

Li2FeO3
Space group P2_1/c (No. 14), 24 atoms in the conventional cell
Cell: a = 4.815 Å, b = 4.906 Å, c = 9.536 Å, β = 117.29 °
Li ×4 at 0.6777 0.9912 0.9247
Li ×4 at 0.0096 0.5167 0.2624
Fe ×4 at 0.3369 0.9923 0.5930
O ×4 at 0.6633 0.7781 0.2568
O ×4 at 0.0248 0.7717 0.5837
O ×4 at 0.3633 0.7105 0.9289
Volume 50.0 Å³ per formula unit, formation energy −1048 kJ/mol

BaB5O10
Space group P-1 (No. 2), 32 atoms in the conventional cell
Cell: a = 6.725 Å, b = 6.784 Å, c = 10.070 Å, α = 81.45 °, β = 87.40 °, γ = 60.58 °
Ba ×2 at 0.1802 0.1245 0.6113
B ×2 at 0.1349 0.2278 0.3015
B ×2 at 0.7089 0.4801 0.3394
B ×2 at 0.6817 0.1923 0.7084
B ×2 at 0.3947 0.4055 0.3272
B ×2 at 0.2050 0.0889 0.0925
O ×2 at 0.8350 0.9976 0.6420
O ×2 at 0.9345 0.4079 0.3617
O ×2 at 0.3411 0.2345 0.3478
O ×2 at 0.1122 0.2715 0.1571
O ×2 at 0.6297 0.3309 0.3247
O ×2 at 0.6889 0.1301 0.8530
O ×2 at 0.7548 0.3689 0.6787
O ×2 at 0.4435 0.2961 0.6565
O ×2 at 0.1820 0.1479 0.9469
O ×2 at 0.7381 0.0360 0.1143
Volume 197.8 Å³ per formula unit, formation energy −3934 kJ/mol

CuIn
Space group P6_3/mmc (No. 194), 4 atoms in the conventional cell
Cell: a = 4.119 Å, c = 4.969 Å
In ×2 at 0.3333 0.6667 0.2500
Cu ×2 at 0.0000 0.0000 0.5000
Volume 36.5 Å³ per formula unit, formation energy 0 kJ/mol
Same arrangement of atoms: CuBi, NiBi